# Crystal structures (calculated, ±0.05 eV/atom)

### Hg4H9C4S3O14F9
Space group P2_1/c (No. 14), 172 atoms in the conventional cell
Cell: a = 7.537 Å, b = 24.330 Å, c = 13.958 Å, β = 117.81 °
Hg ×4 at 0.2371 0.2662 0.6994; neighbours 1 C at 2.06 Å, 1 O at 2.08 Å
Hg ×4 at 0.2363 0.2489 0.9443; neighbours 1 C at 2.05 Å, 2 O at 2.08–2.76 Å
Hg ×4 at 0.9895 0.3507 0.7743; neighbours 1 C at 2.06 Å, 1 O at 2.11 Å
Hg ×4 at 0.8296 0.2181 0.7115; neighbours 1 C at 2.06 Å, 3 O at 2.11–2.78 Å
H ×4 at 0.4625 0.3026 0.6228; neighbours 1 O at 0.98 Å
H ×4 at 0.8320 0.4476 0.7750; neighbours 1 O at 0.98 Å
H ×4 at 0.0585 0.4590 0.7959; neighbours 1 O at 0.99 Å
H ×4 at 0.4764 0.1633 0.6287; neighbours 1 O at 0.97 Å
H ×4 at 0.6141 0.1305 0.5901; neighbours 1 O at 0.99 Å
H ×4 at 0.6828 0.0880 0.4682; neighbours 1 O at 0.97 Å
H ×4 at 0.4797 0.0618 0.4459; neighbours 1 O at 0.97 Å
H ×4 at 0.6918 0.0230 0.6019; neighbours 1 O at 0.98 Å
H ×4 at 0.6553 0.9968 0.6929; neighbours 1 O at 0.96 Å
C ×4 at 0.0736 0.2697 0.7837; neighbours 4 Hg at 2.05 Å
C ×4 at 0.1934 0.0621 0.6094; neighbours 3 F at 1.32 Å, 1 S at 1.83 Å
C ×4 at 0.6734 0.1308 0.9400; neighbours 3 F at 1.33 Å, 1 S at 1.83 Å
C ×4 at 0.2907 0.4401 0.5764; neighbours 3 F at 1.32 Å, 1 S at 1.83 Å
S ×4 at 0.0586 0.1271 0.5633; neighbours 3 O at 1.44–1.45 Å, 1 C at 1.83 Å
S ×4 at 0.7260 0.2045 0.9426; neighbours 3 O at 1.45 Å, 1 C at 1.83 Å
S ×4 at 0.4617 0.4063 0.7037; neighbours 3 O at 1.44 Å, 1 C at 1.83 Å
O ×4 at 0.3934 0.2673 0.6094; neighbours 1 H at 0.98 Å, 2 Hg at 2.08 Å
O ×4 at 0.9375 0.4360 0.7573; neighbours 2 H at 0.98 Å, 1 Hg at 2.11 Å
O ×4 at 0.6147 0.1548 0.6467; neighbours 2 H at 0.97 Å, 1 Hg at 2.11 Å
O ×4 at 0.9831 0.1369 0.6391; neighbours 1 S at 1.44 Å, 1 Hg at 2.71 Å
O ×4 at 0.2132 0.1652 0.5711; neighbours 1 S at 1.45 Å
O ×4 at 0.9078 0.1163 0.4532; neighbours 1 S at 1.45 Å
O ×4 at 0.9420 0.2068 0.9885; neighbours 1 S at 1.45 Å, 1 Hg at 2.76 Å
O ×4 at 0.6474 0.2275 0.0108; neighbours 1 S at 1.45 Å
O ×4 at 0.6182 0.2207 0.8300; neighbours 1 S at 1.45 Å, 1 Hg at 2.78 Å
O ×4 at 0.5832 0.4510 0.7708; neighbours 1 S at 1.45 Å
O ×4 at 0.5724 0.3675 0.6728; neighbours 1 S at 1.45 Å
O ×4 at 0.3297 0.3816 0.7401; neighbours 1 S at 1.44 Å
O ×4 at 0.6001 0.0788 0.5024; neighbours 2 H at 0.97 Å
O ×4 at 0.7134 0.9898 0.6454; neighbours 2 H at 0.96 Å
F ×4 at 0.2703 0.0466 0.5449; neighbours 1 C at 1.33 Å
F ×4 at 0.3410 0.0672 0.7091; neighbours 1 C at 1.32 Å
F ×4 at 0.0676 0.0233 0.6075; neighbours 1 C at 1.33 Å
F ×4 at 0.7195 0.1052 0.8707; neighbours 1 C at 1.33 Å
F ×4 at 0.7804 0.1088 0.0375; neighbours 1 C at 1.33 Å
F ×4 at 0.4799 0.1231 0.9098; neighbours 1 C at 1.33 Å
F ×4 at 0.1739 0.4031 0.5047; neighbours 1 C at 1.33 Å
F ×4 at 0.1756 0.4755 0.5949; neighbours 1 C at 1.33 Å
F ×4 at 0.3923 0.4671 0.5356; neighbours 1 C at 1.32 Å
Volume 566.0 Å³ per formula unit, formation energy -1.184 eV/atom

### LiNiC2O6
Space group P2_1/c (No. 14), 40 atoms in the conventional cell
Cell: a = 7.335 Å, b = 9.158 Å, c = 8.779 Å, β = 121.58 °
Li ×4 at 0.3413 0.6190 0.8476; neighbours 4 O at 1.81–2.00 Å
Ni ×4 at 0.5040 0.1112 0.9458; neighbours 5 O at 1.85–2.03 Å, 1 Ni at 2.26 Å
C ×4 at 0.4814 0.8846 0.7347; neighbours 3 O at 1.26–1.29 Å
C ×4 at 0.8993 0.9912 0.1615; neighbours 3 O at 1.23–1.31 Å
O ×4 at 0.5233 0.3253 0.8965; neighbours 1 C at 1.26 Å, 1 Li at 1.99 Å, 1 Ni at 2.03 Å
O ×4 at 0.4924 0.0247 0.7480; neighbours 1 C at 1.29 Å, 1 Ni at 1.87 Å, 1 Li at 2.00 Å
O ×4 at 0.4741 0.8063 0.8526; neighbours 1 C at 1.28 Å, 1 Ni at 1.85 Å, 1 Li at 1.96 Å
O ×4 at 0.9043 0.4863 0.2589; neighbours 1 C at 1.23 Å, 1 Li at 1.81 Å
O ×4 at 0.7913 0.8834 0.1735; neighbours 1 C at 1.30 Å, 1 Ni at 1.85 Å
O ×4 at 0.7991 0.1058 0.0650; neighbours 1 C at 1.31 Å, 1 Ni at 1.85 Å
Volume 125.6 Å³ per formula unit, formation energy -1.468 eV/atom

### BaCo4O8
Space group P-31m (No. 162), 13 atoms in the conventional cell
Cell: a = 5.376 Å, c = 7.287 Å
Ba ×1 at 0.0000 0.0000 0.0000; neighbours 12 O at 2.90–3.10 Å
Co ×4 at 0.3333 0.6667 0.7502; neighbours 4 O at 1.79–1.82 Å
O ×6 at 0.3491 0.3491 0.6972; neighbours 2 Co at 1.79 Å, 1 Ba at 2.90 Å
O ×2 at 0.3333 0.6667 0.0000; neighbours 2 Co at 1.82 Å, 3 Ba at 3.10 Å
Volume 182.4 Å³ per formula unit, formation energy -1.208 eV/atom